Crystal structure (computed, from a machine-learned potential, ±1.2 kcal/mol per atom)

LaYbAg2
Space group Fm-3m (No. 225), 16 atoms in the conventional cell
Cell: a = 7.442 Å
La ×4 at 0.0000 0.0000 0.0000; neighbours 8 Ag at 3.22 Å, 6 Yb at 3.72 Å
Yb ×4 at 0.5000 0.0000 0.0000; neighbours 8 Ag at 3.22 Å, 6 La at 3.72 Å
Ag ×8 at 0.2500 0.2500 0.2500; neighbours 4 Yb at 3.22 Å, 4 La at 3.22 Å
Volume 103.0 Å³ per formula unit, formation energy -26 kcal/mol